Relaxed crystal structures (computed, ±0.05 eV/atom)

### NaTi2Ta2SiP5O24
Space group P1 (No. 1), 105 atoms in the conventional cell
Cell: a = 8.589 Å, b = 8.594 Å, c = 21.881 Å, α = 89.79 °, β = 89.91 °, γ = 60.08 °
Na: neighbours 6 O at 2.39–2.63 Å
Ta: neighbours 6 O at 1.89–2.02 Å
Ti: neighbours 6 O at 1.78–2.06 Å
Si: neighbours 4 O at 1.59–1.63 Å
P: neighbours 4 O at 1.50–1.56 Å
O: neighbours 0 to 1 P at 1.50–1.56 Å, 0 to 1 Ta at 1.89–2.02 Å, 0 to 1 Si at 1.59–1.63 Å, 0 to 1 Ti at 1.78–2.06 Å, 0 to 1 Na at 2.39–2.63 Å
Volume 466.6 Å³ per formula unit, formation energy -2.853 eV/atom

### IrAs2
Space group P2_1/c (No. 14), 12 atoms in the conventional cell
Cell: a = 6.043 Å, b = 6.062 Å, c = 6.144 Å, β = 113.09 °
As ×4 at 0.1547 0.8734 0.3747; neighbours 1 As at 2.45 Å, 3 Ir at 2.48–2.50 Å
As ×4 at 0.3379 0.3705 0.6855; neighbours 3 Ir at 2.42–2.43 Å, 1 As at 2.45 Å
Ir ×4 at 0.2726 0.5002 0.2923; neighbours 6 As at 2.42–2.50 Å, 1 Ir at 2.93 Å
Volume 51.8 Å³ per formula unit, formation energy -0.543 eV/atom

### ScGaS3O12
Space group P3 (No. 143), 102 atoms in the conventional cell
Cell: a = 8.266 Å, c = 22.476 Å
Sc ×1 at 0.6667 0.3333 0.8535; neighbours 6 O at 2.07 Å
Sc ×1 at 0.3333 0.6667 0.9789; neighbours 6 O at 2.07 Å
Sc ×1 at 0.0000 0.0000 0.0265; neighbours 6 O at 2.06–2.07 Å
Sc ×1 at 0.0000 0.0000 0.5228; neighbours 6 O at 2.05 Å
Sc ×1 at 0.0000 0.0000 0.3136; neighbours 6 O at 2.06 Å
Sc ×1 at 0.0000 0.0000 0.8087; neighbours 6 O at 2.07 Å
Ga ×1 at 0.6667 0.3333 0.3545; neighbours 6 O at 1.94–1.96 Å
Ga ×1 at 0.6667 0.3333 0.6486; neighbours 6 O at 1.95 Å
Ga ×1 at 0.6667 0.3333 0.1567; neighbours 6 O at 1.94 Å
Ga ×1 at 0.3333 0.6667 0.6762; neighbours 6 O at 1.94 Å
Ga ×1 at 0.3333 0.6667 0.1826; neighbours 6 O at 1.95 Å
Ga ×1 at 0.3333 0.6667 0.4776; neighbours 6 O at 1.95–1.97 Å
S ×3 at 0.9583 0.3489 0.2516; neighbours 4 O at 1.46 Å
S ×3 at 0.9607 0.6150 0.7437; neighbours 4 O at 1.46 Å
S ×3 at 0.6127 0.6537 0.5819; neighbours 4 O at 1.46 Å
S ×3 at 0.6156 0.9629 0.0888; neighbours 4 O at 1.46 Å
S ×3 at 0.2904 0.9985 0.9165; neighbours 4 O at 1.46 Å
S ×3 at 0.3019 0.3023 0.4172; neighbours 4 O at 1.46 Å
O ×3 at 0.8855 0.3852 0.3066; neighbours 1 S at 1.47 Å, 1 Ga at 1.96 Å
O ×3 at 0.8860 0.5088 0.7989; neighbours 1 S at 1.47 Å, 1 Sc at 2.07 Å
O ×3 at 0.4471 0.2600 0.6983; neighbours 1 S at 1.47 Å, 1 Ga at 1.95 Å
O ×3 at 0.4499 0.1899 0.2066; neighbours 1 S at 1.47 Å, 1 Ga at 1.94 Å
O ×3 at 0.5526 0.7400 0.6275; neighbours 1 S at 1.47 Å, 1 Ga at 1.94 Å
O ×3 at 0.5553 0.8144 0.1340; neighbours 1 S at 1.47 Å, 1 Ga at 1.95 Å
O ×3 at 0.1136 0.6262 0.0334; neighbours 1 S at 1.46 Å, 1 Sc at 2.07 Å
O ×3 at 0.1200 0.4869 0.5259; neighbours 1 S at 1.47 Å, 1 Ga at 1.97 Å
O ×3 at 0.1881 0.9794 0.9716; neighbours 1 S at 1.46 Å, 1 Sc at 2.06 Å
O ×3 at 0.2054 0.2061 0.4716; neighbours 1 S at 1.46 Å, 1 Sc at 2.05 Å
O ×3 at 0.7756 0.9525 0.3661; neighbours 1 S at 1.46 Å, 1 Sc at 2.06 Å
O ×3 at 0.7795 0.8338 0.8649; neighbours 1 S at 1.46 Å, 1 Sc at 2.07 Å
O ×3 at 0.7236 0.1867 0.4093; neighbours 1 S at 1.46 Å, 1 Ga at 1.94 Å
O ×3 at 0.7518 0.5595 0.9101; neighbours 1 S at 1.46 Å, 1 Sc at 2.07 Å
O ×3 at 0.5755 0.4673 0.5995; neighbours 1 S at 1.47 Å, 1 Ga at 1.96 Å
O ×3 at 0.5799 0.1114 0.1079; neighbours 1 S at 1.46 Å, 1 Ga at 1.94 Å
O ×3 at 0.4150 0.5278 0.7249; neighbours 1 S at 1.46 Å, 1 Ga at 1.94 Å
O ×3 at 0.4188 0.8891 0.2317; neighbours 1 S at 1.46 Å, 1 Ga at 1.95 Å
O ×3 at 0.3690 0.8749 0.9198; neighbours 1 S at 1.46 Å, 1 Sc at 2.08 Å
O ×3 at 0.3620 0.5009 0.4223; neighbours 1 S at 1.46 Å, 1 Ga at 1.95 Å
O ×3 at 0.9624 0.7776 0.0790; neighbours 1 S at 1.46 Å, 1 Sc at 2.07 Å
O ×3 at 0.9646 0.1871 0.5739; neighbours 1 S at 1.46 Å, 1 Sc at 2.06 Å
O ×3 at 0.0254 0.2187 0.2622; neighbours 1 S at 1.46 Å, 1 Sc at 2.07 Å
O ×3 at 0.0280 0.8128 0.7542; neighbours 1 S at 1.46 Å, 1 Sc at 2.07 Å
Volume 221.7 Å³ per formula unit, formation energy -2.053 eV/atom